# Relaxed crystal structures (computed, from a machine-learned potential, ±1.2 kcal/mol per atom)

NaCaAsO4
Space group Cmcm (No. 63), 28 atoms in the conventional cell
Cell: a = 5.812 Å, b = 9.180 Å, c = 7.106 Å
Na ×4 at 0.5000 0.1800 0.2500; neighbours 6 O at 2.29–3.00 Å
Ca ×4 at 0.0000 0.0000 0.0000; neighbours 6 O at 2.29–2.38 Å
As ×4 at 0.5000 0.8493 0.2500; neighbours 4 O at 1.66–1.70 Å
O ×8 at 0.5000 0.7458 0.0577; neighbours 1 As at 1.66 Å, 1 Na at 2.29 Å, 1 Ca at 2.29 Å
O ×8 at 0.7343 0.9606 0.2500; neighbours 1 As at 1.70 Å, 2 Ca at 2.38 Å, 2 Na at 2.43–3.00 Å
Volume 94.8 Å³ per formula unit, formation energy -388 kcal/mol

NaCaAsO4
Space group Pnma (No. 62), 28 atoms in the conventional cell
Cell: a = 11.450 Å, b = 6.627 Å, c = 5.207 Å
Na ×4 at 0.5000 0.5000 0.5000; neighbours 6 O at 2.37–2.48 Å
Ca ×4 at 0.7197 0.2500 0.0073; neighbours 6 O at 2.30–2.43 Å
As ×4 at 0.4026 0.2500 0.9306; neighbours 4 O at 1.67–1.70 Å
O ×4 at 0.5395 0.2500 0.8140; neighbours 1 As at 1.68 Å, 1 Ca at 2.30 Å, 2 Na at 2.37 Å
O ×4 at 0.3967 0.2500 0.2514; neighbours 1 As at 1.67 Å, 1 Ca at 2.38 Å, 2 Na at 2.41 Å
O ×8 at 0.3328 0.0509 0.7948; neighbours 1 As at 1.70 Å, 2 Ca at 2.32–2.43 Å, 1 Na at 2.48 Å
Volume 98.8 Å³ per formula unit, formation energy -392 kcal/mol

Ca2Ni12As7
Space group P-6 (No. 174), 21 atoms in the conventional cell
Cell: a = 9.370 Å, c = 3.788 Å
Ca ×1 at 0.3333 0.6667 0.5000; neighbours 6 As at 2.97 Å, 12 Ni at 3.13–3.26 Å, 2 Ca at 3.79 Å
Ca ×1 at 0.0000 0.0000 0.0000; neighbours 6 As at 2.95 Å, 12 Ni at 3.07–3.71 Å, 2 Ca at 3.79 Å
Ni ×3 at 0.7208 0.9515 0.5000; neighbours 4 As at 2.34–2.38 Å, 5 Ni at 2.56–3.00 Å, 3 Ca at 3.07–3.26 Å
Ni ×3 at 0.9453 0.4591 0.5000; neighbours 4 As at 2.26–2.38 Å, 7 Ni at 2.56–2.79 Å, 1 Ca at 3.15 Å
Ni ×3 at 0.0910 0.3814 0.0000; neighbours 4 As at 2.37–2.42 Å, 5 Ni at 2.64–2.73 Å, 3 Ca at 3.13–3.23 Å
Ni ×3 at 0.7613 0.2182 0.0000; neighbours 5 As at 2.43–2.63 Å, 9 Ni at 2.68–3.00 Å, 1 Ca at 3.71 Å
As ×3 at 0.9537 0.2146 0.5000; neighbours 7 Ni at 2.33–2.63 Å, 2 Ca at 2.95 Å
As ×3 at 0.0737 0.6304 0.0000; neighbours 7 Ni at 2.37–2.43 Å, 2 Ca at 2.97 Å
As ×1 at 0.6667 0.3333 0.5000; neighbours 9 Ni at 2.26–2.55 Å
Volume 288.0 Å³ per formula unit, formation energy -267 kcal/mol
Same arrangement of atoms: Y2Ni12P7

CaNiAs2O7
Space group P2_1/c (No. 14), 44 atoms in the conventional cell
Cell: a = 7.306 Å, b = 8.891 Å, c = 9.254 Å, β = 110.74 °
Ca ×4 at 0.7570 0.0634 0.9444; neighbours 8 O at 2.35–2.81 Å
Ni ×4 at 0.3028 0.9421 0.6939; neighbours 5 O at 1.97–2.03 Å
As ×4 at 0.9153 0.7608 0.7269; neighbours 4 O at 1.66–1.76 Å
As ×4 at 0.5143 0.6999 0.9493; neighbours 4 O at 1.65–1.74 Å
O ×4 at 0.3561 0.6881 0.0409; neighbours 1 As at 1.66 Å, 1 Ni at 1.97 Å, 1 Ca at 2.38 Å
O ×4 at 0.8339 0.5840 0.7090; neighbours 1 As at 1.67 Å, 1 Ni at 2.01 Å, 1 Ca at 2.66 Å
O ×4 at 0.9233 0.8588 0.8817; neighbours 1 As at 1.66 Å, 2 Ca at 2.37–2.42 Å
O ×4 at 0.7475 0.8553 0.5676; neighbours 2 As at 1.74–1.76 Å
O ×4 at 0.4828 0.9169 0.3034; neighbours 1 As at 1.65 Å, 1 Ni at 2.00 Å, 1 Ca at 2.35 Å
O ×4 at 0.1267 0.7337 0.1968; neighbours 1 As at 1.66 Å, 1 Ni at 2.03 Å, 1 Ca at 2.54 Å
O ×4 at 0.5041 0.6189 0.3998; neighbours 1 As at 1.67 Å, 1 Ni at 2.03 Å, 2 Ca at 2.38–2.81 Å
Volume 140.5 Å³ per formula unit, formation energy -488 kcal/mol

CaAsO5
Space group Pbcn (No. 60), 56 atoms in the conventional cell
Cell: a = 6.458 Å, b = 8.725 Å, c = 14.289 Å
Ca ×8 at 0.8535 0.6891 0.4663; neighbours 7 O at 2.30–2.72 Å
As ×8 at 0.3582 0.5433 0.3879; neighbours 4 O at 1.65–1.79 Å
O ×8 at 0.2245 0.5710 0.2798; neighbours 1 O at 1.54 Å, 1 As at 1.79 Å
O ×8 at 0.5314 0.6823 0.3956; neighbours 1 As at 1.65 Å, 2 Ca at 2.31–2.54 Å
O ×8 at 0.4285 0.3621 0.3956; neighbours 1 As at 1.65 Å, 2 Ca at 2.30–2.72 Å
O ×8 at 0.1829 0.5713 0.4737; neighbours 1 As at 1.69 Å, 3 Ca at 2.36–2.51 Å
O ×8 at 0.0507 0.4508 0.2890; neighbours 2 O at 1.29–1.54 Å
Volume 100.6 Å³ per formula unit, formation energy -269 kcal/mol

Ca5As3O14
Space group P-1 (No. 2), 44 atoms in the conventional cell
Cell: a = 6.984 Å, b = 9.555 Å, c = 9.738 Å, α = 118.97 °, β = 90.91 °, γ = 90.58 °
Ca ×2 at 0.9912 0.6476 0.3047; neighbours 8 O at 2.34–2.93 Å
Ca ×2 at 0.4959 0.3143 0.6563; neighbours 8 O at 2.29–2.84 Å
Ca ×2 at 0.7111 0.2645 0.2575; neighbours 7 O at 2.34–2.81 Å
Ca ×2 at 0.7666 0.9876 0.7451; neighbours 9 O at 2.36–3.11 Å
Ca ×2 at 0.7466 0.7707 0.0171; neighbours 8 O at 2.33–3.05 Å
As ×2 at 0.7485 0.0270 0.3995; neighbours 4 O at 1.67 Å
As ×2 at 0.7395 0.3726 0.9684; neighbours 4 O at 1.68–1.69 Å
As ×2 at 0.7744 0.6062 0.6230; neighbours 4 O at 1.67 Å
O ×2 at 0.8960 0.0799 0.2977; neighbours 1 As at 1.68 Å, 3 Ca at 2.37–3.05 Å
O ×2 at 0.9510 0.2816 0.9158; neighbours 1 As at 1.68 Å, 3 Ca at 2.33–2.77 Å
O ×2 at 0.4693 0.9038 0.6090; neighbours 1 As at 1.68 Å, 3 Ca at 2.36–2.81 Å
O ×2 at 0.9875 0.6071 0.7043; neighbours 1 As at 1.67 Å, 2 Ca at 2.36–2.40 Å
O ×2 at 0.4290 0.7728 0.1074; neighbours 1 As at 1.68 Å, 3 Ca at 2.40–2.84 Å
O ×2 at 0.3732 0.2785 0.2320; neighbours 1 As at 1.68 Å, 3 Ca at 2.37–2.82 Å
O ×2 at 0.8071 0.1199 0.5928; neighbours 1 As at 1.69 Å, 3 Ca at 2.38–2.75 Å
O ×2 at 0.7216 0.4806 0.8735; neighbours 1 As at 1.69 Å, 3 Ca at 2.43–2.58 Å
O ×2 at 0.6945 0.4144 0.5305; neighbours 1 As at 1.69 Å, 3 Ca at 2.34–2.93 Å
O ×2 at 0.9185 0.9633 0.9648; neighbours 1 O at 1.32 Å, 2 Ca at 2.44–2.48 Å
O ×2 at 0.4209 0.9886 0.9571; neighbours 1 O at 1.32 Å, 3 Ca at 2.46–3.11 Å
O ×2 at 0.7185 0.4808 0.1642; neighbours 1 As at 1.68 Å, 3 Ca at 2.41–2.63 Å
O ×2 at 0.7792 0.6875 0.5040; neighbours 1 As at 1.68 Å, 3 Ca at 2.34–2.69 Å
O ×2 at 0.7503 0.8270 0.3118; neighbours 1 As at 1.67 Å, 3 Ca at 2.29–2.65 Å
Volume 284.2 Å³ per formula unit, formation energy -1267 kcal/mol

Ca3As2O18
Space group P1 (No. 1), 46 atoms in the conventional cell
Cell: a = 5.989 Å, b = 10.419 Å, c = 10.700 Å, α = 73.84 °, β = 74.81 °, γ = 77.42 °
Ca ×1 at 0.9161 0.7850 0.5518; neighbours 7 O at 2.29–2.53 Å
Ca ×1 at 0.0556 0.2347 0.4574; neighbours 9 O at 2.35–3.11 Å
Ca ×1 at 0.5014 0.8515 0.2994; neighbours 7 O at 2.29–2.65 Å
Ca ×1 at 0.4893 0.1548 0.6976; neighbours 7 O at 2.30–2.49 Å
Ca ×1 at 0.7371 0.7956 0.9491; neighbours 8 O at 2.32–2.72 Å
Ca ×1 at 0.2389 0.1956 0.0615; neighbours 9 O at 2.33–3.10 Å
As ×1 at 0.1205 0.7100 0.2074; neighbours 4 O at 1.64–1.85 Å
As ×1 at 0.8747 0.2978 0.7992; neighbours 4 O at 1.64–1.88 Å
As ×1 at 0.2422 0.9078 0.6472; neighbours 4 O at 1.65–1.77 Å
As ×1 at 0.7461 0.0861 0.3618; neighbours 4 O at 1.66–1.78 Å
O ×1 at 0.8576 0.7500 0.1744; neighbours 1 As at 1.64 Å, 2 Ca at 2.40–2.59 Å
O ×1 at 0.1375 0.2466 0.8308; neighbours 1 As at 1.64 Å, 2 Ca at 2.39–2.58 Å
O ×1 at 0.3214 0.7769 0.0661; neighbours 1 O at 1.49 Å, 1 As at 1.74 Å, 1 Ca at 2.50 Å
O ×1 at 0.6596 0.2435 0.9377; neighbours 1 O at 1.50 Å, 1 As at 1.74 Å, 1 Ca at 2.60 Å
O ×1 at 0.1786 0.7261 0.3430; neighbours 1 As at 1.64 Å, 2 Ca at 2.44–2.52 Å
O ×1 at 0.8130 0.2838 0.6637; neighbours 1 As at 1.64 Å, 2 Ca at 2.42–2.49 Å
O ×1 at 0.2083 0.5273 0.2111; neighbours 1 O at 1.32 Å, 1 As at 1.85 Å
O ×1 at 0.8052 0.4846 0.7892; neighbours 1 O at 1.32 Å, 1 As at 1.88 Å
O ×1 at 0.2147 0.0730 0.6258; neighbours 1 As at 1.65 Å, 2 Ca at 2.35–2.38 Å
O ×1 at 0.7794 0.9213 0.3706; neighbours 1 As at 1.66 Å, 2 Ca at 2.29–2.32 Å
O ×1 at 0.2713 0.8602 0.5060; neighbours 1 As at 1.67 Å, 2 Ca at 2.29–2.31 Å
O ×1 at 0.7509 0.1021 0.5124; neighbours 1 As at 1.67 Å, 2 Ca at 2.30–2.38 Å
O ×1 at 0.0169 0.8347 0.7464; neighbours 1 As at 1.67 Å, 2 Ca at 2.36–2.52 Å
O ×1 at 0.9561 0.1686 0.2591; neighbours 1 As at 1.66 Å, 2 Ca at 2.33–2.64 Å
O ×1 at 0.5143 0.8380 0.6942; neighbours 1 O at 1.50 Å, 1 As at 1.77 Å, 1 Ca at 2.53 Å
O ×1 at 0.4641 0.1509 0.3256; neighbours 1 O at 1.49 Å, 1 As at 1.78 Å, 1 Ca at 2.59 Å
O ×1 at 0.9471 0.5410 0.6799; neighbours 1 O at 1.32 Å, 1 Ca at 2.52 Å
O ×1 at 0.0727 0.4713 0.3237; neighbours 1 O at 1.32 Å, 1 Ca at 2.49 Å
O ×1 at 0.3808 0.5473 0.5755; neighbours 1 O at 1.24 Å
O ×1 at 0.6748 0.4076 0.4190; neighbours 1 O at 1.30 Å, 1 Ca at 2.63 Å
O ×1 at 0.6738 0.6558 0.4830; neighbours 1 O at 1.30 Å, 2 Ca at 2.53–2.65 Å
O ×1 at 0.3357 0.3302 0.5178; neighbours 1 O at 1.38 Å, 2 Ca at 2.42–2.47 Å
O ×1 at 0.4117 0.8878 0.0914; neighbours 1 O at 1.49 Å, 3 Ca at 2.34–3.10 Å
O ×1 at 0.5730 0.1325 0.9089; neighbours 1 O at 1.50 Å, 2 Ca at 2.33–2.38 Å
O ×1 at 0.4704 0.0868 0.2161; neighbours 1 O at 1.49 Å, 2 Ca at 2.33–2.35 Å
O ×1 at 0.5119 0.9140 0.7944; neighbours 1 O at 1.50 Å, 2 Ca at 2.32–2.42 Å
O ×1 at 0.9963 0.9779 0.9536; neighbours 1 O at 1.20 Å, 1 Ca at 2.72 Å
O ×1 at 0.9671 0.0244 0.0487; neighbours 1 O at 1.20 Å, 1 Ca at 2.71 Å
O ×1 at 0.6713 0.5622 0.0656; neighbours 1 O at 1.31 Å, 1 Ca at 2.47 Å
O ×1 at 0.3458 0.4617 0.8875; neighbours 1 O at 1.27 Å, 1 Ca at 2.97 Å
O ×1 at 0.1020 0.6200 0.9649; neighbours 1 O at 1.28 Å, 1 Ca at 2.54 Å
O ×1 at 0.9504 0.3936 0.0185; neighbours 1 O at 1.34 Å, 1 Ca at 2.41 Å
O ×1 at 0.2238 0.5777 0.8621; neighbours 2 O at 1.27–1.28 Å
O ×1 at 0.7761 0.4405 0.1107; neighbours 2 O at 1.31–1.34 Å
O ×1 at 0.4893 0.3767 0.4007; neighbours 2 O at 1.30–1.38 Å, 1 Ca at 3.11 Å
O ×1 at 0.5552 0.5843 0.5892; neighbours 2 O at 1.24–1.30 Å
Volume 305.7 Å³ per formula unit, formation energy -606 kcal/mol

CaAsO5
Space group Pbcn (No. 60), 56 atoms in the conventional cell
Cell: a = 6.620 Å, b = 8.510 Å, c = 12.790 Å
Ca ×8 at 0.8519 0.1897 0.4425; neighbours 9 O at 2.28–3.11 Å
As ×8 at 0.3483 0.0506 0.3797; neighbours 4 O at 1.64–1.83 Å
O ×8 at 0.2095 0.0970 0.2600; neighbours 1 O at 1.44 Å, 1 As at 1.83 Å, 1 Ca at 2.74 Å
O ×8 at 0.5059 0.1995 0.3957; neighbours 1 As at 1.65 Å, 2 Ca at 2.37–2.49 Å
O ×8 at 0.4385 0.8721 0.3703; neighbours 1 As at 1.64 Å, 2 Ca at 2.28–3.11 Å
O ×8 at 0.1777 0.0650 0.4757; neighbours 1 As at 1.67 Å, 3 Ca at 2.41–2.60 Å
O ×8 at 0.9053 0.9634 0.2759; neighbours 2 O at 1.42–1.44 Å, 1 Ca at 2.89 Å
Volume 90.1 Å³ per formula unit, formation energy -273 kcal/mol